## Mixtures of solids and their lowest-energy products at 0 K (computed, from a machine-learned potential)

ScI3 + NbI5: no products of lower energy found
Lu2Se3 + 6 Cs -> 2 Lu + 3 Cs2Se   -24 ± 10 kcal/mol
LiBr + Lu: no products of lower energy found
GeF4 + AsF3: no products of lower energy found
PuO2 + ZrO2: no products of lower energy found
3 BeI2 + 2 Pm -> 3 Be + 2 PmI3   -137 ± 5 kcal/mol


Ho2Se3 + Li2Se ⟶ 2 LiHoSe2   -0.53 ± 0.2 eV
As2Te3 + TiTe2: no products of lower energy found
BeCl2 + Rh: no products of lower energy found
ZnCl2 + CuCl2: no products of lower energy found
Ge3N4 + EuN: no products of lower energy found
2 CoF3 + 4 CsF ⟶ Cs3CoF6 + CsCoF4   -2.58 ± 0.12 eV
Sb2Te3 + Ga2Te3: no products of lower energy found
2 AsF5 + 5 Sn ⟶ 2 As + 5 SnF2   -8.91 ± 0.3 eV